Crystal structure (computed, ±0.03 eV/atom)

### KPbCr2F9
Space group Pnma (No. 62), 52 atoms in the conventional cell
Cell: a = 9.773 Å, b = 5.363 Å, c = 13.882 Å
K ×4; neighbours 11 F at 2.69–3.20 Å
Cr ×4; neighbours 6 F at 1.88–1.92 Å
Cr ×4; neighbours 6 F at 1.87–1.93 Å
Pb ×4; neighbours 9 F at 2.40–2.84 Å
F ×8; neighbours 2 Cr at 1.92 Å
F ×4; neighbours 2 Cr at 1.92 Å, 2 K at 3.20 Å
F ×8; neighbours 1 Cr at 1.88 Å, 1 Pb at 2.42 Å, 2 K at 2.87–2.91 Å
F ×8; neighbours 1 Cr at 1.89 Å, 2 Pb at 2.56–2.83 Å, 1 K at 2.74 Å
F ×4; neighbours 1 Cr at 1.87 Å, 1 K at 2.69 Å, 2 Pb at 2.84 Å
F ×4; neighbours 1 Cr at 1.88 Å, 1 Pb at 2.40 Å, 2 K at 2.96 Å
Volume 181.9 Å³ per formula unit, formation energy -2.891 eV/atom